# Crystal structure (calculated, ±0.03 eV/atom)

SrGa2Si2O8
Space group P2_1/c (No. 14), 52 atoms in the conventional cell
Cell: a = 8.369 Å, b = 9.466 Å, c = 8.978 Å, β = 90.71 °
Sr ×4 at 0.2517 0.9138 0.8886; neighbours 8 O at 2.56–3.33 Å
Ga ×4 at 0.5728 0.6905 0.0527; neighbours 4 O at 1.80–1.83 Å
Ga ×4 at 0.0692 0.9255 0.2716; neighbours 4 O at 1.81–1.84 Å
Si ×4 at 0.5596 0.4187 0.2439; neighbours 4 O at 1.62 Å
Si ×4 at 0.0536 0.2011 0.4387; neighbours 4 O at 1.61–1.64 Å
O ×4 at 0.7367 0.4267 0.3202; neighbours 1 Si at 1.63 Å, 1 Ga at 1.83 Å, 1 Sr at 2.62 Å
O ×4 at 0.7747 0.6437 0.0064; neighbours 1 Si at 1.61 Å, 1 Ga at 1.80 Å
O ×4 at 0.4362 0.6934 0.8919; neighbours 1 Si at 1.62 Å, 1 Ga at 1.83 Å, 1 Sr at 2.59 Å
O ×4 at 0.0741 0.6969 0.9266; neighbours 1 Si at 1.62 Å, 1 Ga at 1.81 Å, 1 Sr at 2.56 Å
O ×4 at 0.5594 0.8720 0.1227; neighbours 1 Si at 1.63 Å, 1 Ga at 1.83 Å, 2 Sr at 2.57–3.33 Å
O ×4 at 0.0163 0.9012 0.6937; neighbours 1 Si at 1.64 Å, 1 Ga at 1.82 Å, 1 Sr at 2.62 Å
O ×4 at 0.4882 0.9309 0.6898; neighbours 1 Si at 1.62 Å, 1 Ga at 1.83 Å, 1 Sr at 2.69 Å
O ×4 at 0.9378 0.6358 0.6189; neighbours 1 Si at 1.63 Å, 1 Ga at 1.84 Å, 1 Sr at 2.63 Å
Volume 177.8 Å³ per formula unit, formation energy -2.950 eV/atom

---

# Crystal structures (±5 kJ/mol per atom)

### ZnH5C2PN4O3
Space group P2_1/c (No. 14), 64 atoms in the conventional cell
Cell: a = 9.779 Å, b = 8.077 Å, c = 9.211 Å, β = 104.04 °
Zn ×4 at 0.1772 0.4003 0.9621
P ×4 at 0.0192 0.1719 0.7094
H ×4 at 0.4050 0.8345 0.8237
H ×4 at 0.2750 0.9795 0.8067
H ×4 at 0.2206 0.5842 0.6657
H ×4 at 0.1706 0.4712 0.4995
H ×4 at 0.0019 0.3254 0.6384
C ×4 at 0.4747 0.2971 0.9390
C ×4 at 0.3351 0.6285 0.5122
N ×4 at 0.4170 0.7407 0.6017
N ×4 at 0.3746 0.3540 0.9678
N ×4 at 0.3506 0.9108 0.8763
N ×4 at 0.2375 0.5523 0.5650
O ×4 at 0.1304 0.0760 0.6525
O ×4 at 0.1241 0.5871 0.8290
O ×4 at 0.0694 0.2025 0.8769
Volume 176.5 Å³ per formula unit, formation energy -1139 kJ/mol

---

### GeBr4
Space group P2_1/c (No. 14), 20 atoms in the conventional cell
Cell: a = 10.059 Å, b = 6.680 Å, c = 10.135 Å, β = 102.43 °
Ge ×4 at 0.7520 0.0775 0.6364
Br ×4 at 0.9345 0.0734 0.8125
Br ×4 at 0.1944 0.0828 0.5421
Br ×4 at 0.3094 0.6020 0.4209
Br ×4 at 0.5751 0.5819 0.1971
Volume 166.2 Å³ per formula unit, formation energy -345 kJ/mol

---

### CrBiO3
Space group Pnma (No. 62), 20 atoms in the conventional cell
Cell: a = 5.545 Å, b = 7.703 Å, c = 5.374 Å
Cr ×4 at 0.0000 0.0000 0.0000
Bi ×4 at 0.4557 0.7500 0.0071
O ×4 at 0.0219 0.7500 0.9113
O ×8 at 0.2984 0.4579 0.8022
Volume 57.4 Å³ per formula unit, formation energy -847 kJ/mol

---

### C6H9ClN10O5
Space group P-1 (No. 2), 62 atoms in the conventional cell
Cell: a = 7.189 Å, b = 7.394 Å, c = 11.875 Å, α = 72.40 °, β = 76.74 °, γ = 71.79 °
H ×2 at 0.6245 0.5811 0.0844
H ×2 at 0.7001 0.9798 0.1515
H ×2 at 0.1138 0.8286 0.1136
H ×2 at 0.6099 0.0960 0.4133
H ×2 at 0.8616 0.0730 0.3473
H ×2 at 0.5340 0.1262 0.7137
H ×2 at 0.5919 0.3069 0.5838
H ×2 at 0.5770 0.1815 0.1748
H ×2 at 0.4452 0.7770 0.0135
C ×2 at 0.0120 0.6279 0.2540
C ×2 at 0.3502 0.5907 0.1694
C ×2 at 0.3043 0.3527 0.6552
C ×2 at 0.2748 0.3547 0.3343
C ×2 at 0.1856 0.1333 0.5033
C ×2 at 0.0662 0.6148 0.5717
N ×2 at 0.1726 0.2754 0.7460
N ×2 at 0.3291 0.1930 0.4167
N ×2 at 0.7571 0.0265 0.4130
N ×2 at 0.2558 0.5172 0.5685
N ×2 at 0.4924 0.2542 0.6518
N ×2 at 0.4815 0.6610 0.0855
N ×2 at 0.0743 0.4549 0.3364
N ×2 at 0.4094 0.4225 0.2493
N ×2 at 0.1555 0.6955 0.1727
N ×2 at 0.0097 0.7737 0.4872
Cl ×2 at 0.0518 0.2223 0.1337
O ×2 at 0.1219 0.0875 0.2414
O ×2 at 0.8466 0.3209 0.1643
O ×2 at 0.5790 0.0822 0.1364
O ×2 at 0.0696 0.1120 0.0481
O ×2 at 0.1655 0.3636 0.0846
Volume 282.6 Å³ per formula unit, formation energy -540 kJ/mol